## Relaxed crystal structures (calculated, from a machine-learned potential, ±5 kJ/mol per atom)

HoErTl2
Space group Fm-3m (No. 225), 16 atoms in the conventional cell
Cell: a = 7.459 Å
Ho ×4 at 0.0000 0.5000 0.0000; neighbours 8 Tl at 3.23 Å, 6 Er at 3.73 Å
Er ×4 at 0.0000 0.5000 0.5000; neighbours 8 Tl at 3.23 Å, 6 Ho at 3.73 Å
Tl ×8 at 0.2500 0.7500 0.2500; neighbours 4 Ho at 3.23 Å, 4 Er at 3.23 Å
Volume 103.8 Å³ per formula unit, formation energy -193 kJ/mol
Same arrangement of atoms: CeNdHg2, Mg2PmLu, DyYZn2, MgScHg2

Er7IrI12
Space group R-3 (No. 148), 60 atoms in the conventional cell
Cell: a = 15.264 Å, c = 10.556 Å
Er ×18 at 0.8840 0.0446 0.1428; neighbours 5 I at 3.06–3.23 Å
Er ×3 at 0.0000 0.0000 0.5000; neighbours 6 I at 3.01 Å
Ir ×3 at 0.6667 0.3333 0.3333
I ×18 at 0.3497 0.2534 0.3269; neighbours 3 Er at 3.06–3.23 Å
I ×18 at 0.8174 0.8686 0.3390; neighbours 3 Er at 3.01–3.14 Å
Volume 710.0 Å³ per formula unit, formation energy -2789 kJ/mol
Same arrangement of atoms: Tb7PtI12, Tb7FeI12, CoPr7I12, NiSc7Br12

Er6IrI10
Space group P-1 (No. 2), 17 atoms in the conventional cell
Cell: a = 7.500 Å, b = 9.439 Å, c = 9.469 Å, α = 107.54 °, β = 97.05 °, γ = 105.08 °
Er ×2 at 0.5267 0.7106 0.4125; neighbours 5 I at 2.99–3.21 Å
Er ×2 at 0.1441 0.8711 0.3315; neighbours 5 I at 2.99–3.22 Å
Er ×2 at 0.6140 0.0393 0.2550; neighbours 5 I at 3.06–3.20 Å
Ir ×1 at 0.5000 0.0000 0.5000
I ×2 at 0.7120 0.7329 0.1425; neighbours 3 Er at 3.08–3.22 Å
I ×2 at 0.0486 0.1885 0.4056; neighbours 4 Er at 3.15–3.18 Å
I ×2 at 0.5900 0.3743 0.3159; neighbours 3 Er at 3.08–3.21 Å
I ×2 at 0.1354 0.5373 0.2218; neighbours 2 Er at 2.99 Å
I ×2 at 0.7693 0.0901 0.9676; neighbours 3 Er at 3.06–3.20 Å
Volume 602.3 Å³ per formula unit, formation energy -2347 kJ/mol

Er2I2O
Space group P-4m2 (No. 115), 5 atoms in the conventional cell
Cell: a = 3.820 Å, c = 9.003 Å
Er ×2 at 0.0000 0.5000 0.6246; neighbours 2 O at 2.22 Å, 5 I at 3.23–4.02 Å
I ×2 at 0.0000 0.5000 0.1782; neighbours 5 Er at 3.23–4.02 Å
O ×1 at 0.0000 0.0000 0.5000; neighbours 4 Er at 2.22 Å
Volume 131.4 Å³ per formula unit, formation energy -1072 kJ/mol
Same arrangement of atoms: Lu2I2O

ErI3O9
Space group P2_1/c (No. 14), 52 atoms in the conventional cell
Cell: a = 8.653 Å, b = 5.934 Å, c = 16.310 Å, β = 114.69 °
Er ×4 at 0.1465 0.2862 0.6030; neighbours 8 O at 2.29–2.66 Å
I ×4 at 0.9241 0.8148 0.6446; neighbours 3 O at 1.80–1.82 Å
I ×4 at 0.4194 0.5970 0.8010; neighbours 3 O at 1.81 Å
I ×4 at 0.3554 0.6482 0.5217; neighbours 4 O at 1.82–2.39 Å
O ×4 at 0.0916 0.6056 0.6701; neighbours 1 I at 1.82 Å, 1 Er at 2.33 Å
O ×4 at 0.8805 0.8814 0.5294; neighbours 1 I at 1.80 Å, 1 Er at 2.30 Å
O ×4 at 0.0576 0.0607 0.6897; neighbours 1 I at 1.81 Å, 1 Er at 2.30 Å
O ×4 at 0.6389 0.5086 0.8636; neighbours 1 I at 1.82 Å, 1 Er at 2.37 Å
O ×4 at 0.3962 0.0276 0.1198; neighbours 1 I at 1.82 Å, 1 Er at 2.34 Å
O ×4 at 0.8730 0.1195 0.0095; neighbours 1 I at 1.83 Å, 2 Er at 2.29–2.66 Å
O ×4 at 0.3527 0.0692 0.9416; neighbours 2 I at 1.83–2.39 Å
O ×4 at 0.3417 0.1794 0.2560; neighbours 1 I at 1.81 Å, 1 Er at 2.37 Å
O ×4 at 0.3448 0.9118 0.3894; neighbours 1 I at 1.81 Å
Volume 190.2 Å³ per formula unit, formation energy -1398 kJ/mol

Er3RuI3
Space group P2_1/m (No. 11), 14 atoms in the conventional cell
Cell: a = 8.579 Å, b = 4.129 Å, c = 11.974 Å, β = 94.77 °
Er ×2 at 0.2415 0.7500 0.3936; neighbours 4 I at 3.21–3.37 Å
Er ×2 at 0.6414 0.7500 0.3695; neighbours 3 I at 3.17–3.24 Å
Er ×2 at 0.5999 0.7500 0.8196; neighbours 5 I at 3.06–3.41 Å
Ru ×2 at 0.5484 0.7500 0.5909; neighbours 2 Ru at 3.06 Å
I ×2 at 0.0686 0.7500 0.6362; neighbours 5 Er at 3.24–3.37 Å
I ×2 at 0.6475 0.7500 0.1052; neighbours 4 Er at 3.15–3.41 Å
I ×2 at 0.1397 0.7500 0.1299; neighbours 3 Er at 3.06–3.21 Å
Volume 211.3 Å³ per formula unit, formation energy -757 kJ/mol

ErSI
Space group Cm (No. 8), 6 atoms in the conventional cell
Cell: a = 7.120 Å, b = 4.112 Å, c = 6.406 Å, β = 90.26 °
Er ×2 at 0.1663 0.5000 0.1201; neighbours 3 S at 2.63 Å, 3 I at 3.12 Å
S ×2 at 0.4990 0.5000 0.9440; neighbours 3 Er at 2.63 Å
I ×2 at 0.8342 0.5000 0.4359; neighbours 3 Er at 3.12 Å
Volume 93.8 Å³ per formula unit, formation energy -576 kJ/mol

ErSeI
Space group Pmmn (No. 59), 6 atoms in the conventional cell, origin choice 2
Cell: a = 4.198 Å, b = 5.557 Å, c = 8.912 Å
Er ×2 at 0.7500 0.2500 0.3705; neighbours 4 Se at 2.81–2.84 Å, 2 I at 2.99 Å
Se ×2 at 0.7500 0.7500 0.4145; neighbours 4 Er at 2.81–2.84 Å
I ×2 at 0.2500 0.2500 0.1309; neighbours 2 Er at 2.99 Å
Volume 104.0 Å³ per formula unit, formation energy -560 kJ/mol